Crystal structure (calculated, ±0.007 eV/atom)

S
Space group Fddd (No. 70), 128 atoms in the conventional cell, origin choice 2
Cell: a = 10.288 Å, b = 12.573 Å, c = 24.351 Å
S ×32 at 0.3939 0.2947 0.9496; neighbours 2 S at 2.06 Å
S ×32 at 0.0457 0.2674 0.5031; neighbours 2 S at 2.06 Å
S ×32 at 0.9647 0.2148 0.5755; neighbours 2 S at 2.06 Å
S ×32 at 0.9655 0.3403 0.6298; neighbours 2 S at 2.06 Å
Volume 24.6 Å³ per formula unit, formation energy 0.001 eV/atom